Relaxed crystal structures (computed, from a machine-learned potential, ±0.03 eV/atom)

CrVO3
Space group P1 (No. 1), 20 atoms in the conventional cell
Cell: a = 5.091 Å, b = 5.298 Å, c = 8.516 Å, α = 87.16 °, β = 82.03 °, γ = 63.70 °
V ×1 at 0.1270 0.9372 0.9949; neighbours 6 O at 1.95–2.14 Å, 1 Cr at 2.50 Å
V ×1 at 0.6851 0.5099 0.8295; neighbours 6 O at 1.94–2.19 Å, 1 Cr at 2.59 Å
V ×1 at 0.5467 0.0135 0.3345; neighbours 6 O at 1.94–2.09 Å
V ×1 at 0.2645 0.6762 0.5082; neighbours 6 O at 1.97–2.16 Å
Cr ×1 at 0.9344 0.3404 0.5020; neighbours 6 O at 1.94–2.10 Å
Cr ×1 at 0.6599 0.0079 0.6599; neighbours 6 O at 1.96–2.02 Å
Cr ×1 at 0.0029 0.4792 0.1736; neighbours 6 O at 1.91–2.16 Å
Cr ×1 at 0.5789 0.1405 0.0014; neighbours 6 O at 1.93–2.07 Å, 2 V at 2.50–2.59 Å
O ×1 at 0.6728 0.5951 0.3587; neighbours 2 Cr at 1.94–2.03 Å, 2 V at 2.02–2.16 Å
O ×1 at 0.8899 0.0736 0.8158; neighbours 2 V at 1.98–2.07 Å, 2 Cr at 2.00–2.02 Å
O ×1 at 0.9413 0.6053 0.6516; neighbours 2 Cr at 1.96–1.97 Å, 2 V at 2.05–2.07 Å
O ×1 at 0.4860 0.9191 0.8629; neighbours 2 Cr at 1.94–1.96 Å, 2 V at 1.96 Å
O ×1 at 0.8102 0.3669 0.0337; neighbours 2 Cr at 1.91–2.07 Å, 2 V at 1.94–2.14 Å
O ×1 at 0.3337 0.0059 0.5522; neighbours 2 V at 1.99–2.02 Å, 2 Cr at 2.01–2.10 Å
O ×1 at 0.8772 0.0084 0.4478; neighbours 2 Cr at 1.98 Å, 2 V at 2.04–2.09 Å
O ×1 at 0.2838 0.5303 0.9723; neighbours 2 V at 1.95–2.19 Å, 2 Cr at 1.97–2.16 Å
O ×1 at 0.2792 0.0768 0.1564; neighbours 2 Cr at 1.97–2.01 Å, 2 V at 1.99–2.09 Å
O ×1 at 0.2431 0.4180 0.3570; neighbours 2 V at 1.97–2.01 Å, 2 Cr at 2.04 Å
O ×1 at 0.8317 0.8819 0.1447; neighbours 2 Cr at 1.93 Å, 2 V at 1.94 Å
O ×1 at 0.5516 0.4140 0.6429; neighbours 2 V at 1.97 Å, 2 Cr at 1.97–2.03 Å
Volume 51.0 Å³ per formula unit, formation energy -2.256 eV/atom

---

CrVO4
Space group C2/m (No. 12), 48 atoms in the conventional cell
Cell: a = 9.780 Å, b = 8.822 Å, c = 6.815 Å, β = 107.52 °
V ×4 at 0.7259 0.0000 0.1032; neighbours 4 O at 1.67–1.87 Å
V ×4 at 0.5000 0.2489 0.5000; neighbours 4 O at 1.66–1.79 Å
Cr ×4 at 0.2003 0.0000 0.3545; neighbours 6 O at 1.91–2.04 Å
Cr ×4 at 0.5000 0.3224 0.0000; neighbours 6 O at 1.92–2.04 Å
O ×8 at 0.3653 0.8398 0.9723; neighbours 1 V at 1.67 Å, 1 Cr at 1.92 Å
O ×8 at 0.4544 0.6527 0.7017; neighbours 1 V at 1.79 Å, 2 Cr at 1.96–1.98 Å
O ×4 at 0.8611 0.0000 0.9591; neighbours 1 V at 1.87 Å, 3 Cr at 2.04 Å
O ×4 at 0.2068 0.0000 0.6377; neighbours 1 V at 1.69 Å, 1 Cr at 1.91 Å
O ×8 at 0.6449 0.1465 0.6116; neighbours 1 V at 1.66 Å, 1 Cr at 1.95 Å
Volume 70.1 Å³ per formula unit, formation energy -2.352 eV/atom

---

CrVO3
Space group P1 (No. 1), 20 atoms in the conventional cell
Cell: a = 4.983 Å, b = 5.387 Å, c = 8.610 Å, α = 74.63 °, β = 89.98 °, γ = 62.54 °
V ×1 at 0.7279 0.5501 0.5761; neighbours 6 O at 1.96–2.06 Å, 1 Cr at 2.69 Å
V ×1 at 0.2212 0.5490 0.0746; neighbours 6 O at 1.95–2.06 Å, 1 V at 2.72 Å
V ×1 at 0.5206 0.9520 0.1739; neighbours 6 O at 1.95–2.06 Å, 1 V at 2.72 Å
V ×1 at 0.2768 0.4474 0.4260; neighbours 6 O at 1.97–2.06 Å, 1 Cr at 2.71 Å
Cr ×1 at 0.0212 0.9596 0.6744; neighbours 6 O at 1.96–2.01 Å, 1 V at 2.69 Å
Cr ×1 at 0.9783 0.0415 0.3247; neighbours 6 O at 1.96–2.02 Å, 1 V at 2.71 Å
Cr ×1 at 0.4792 0.0429 0.8273; neighbours 6 O at 1.96–2.02 Å
Cr ×1 at 0.7703 0.4569 0.9234; neighbours 6 O at 1.96–2.03 Å
O ×1 at 0.4695 0.7533 0.7230; neighbours 3 Cr at 1.97–2.03 Å, 1 V at 1.97 Å
O ×1 at 0.9753 0.7483 0.2230; neighbours 3 V at 1.95–2.05 Å, 1 Cr at 2.00 Å
O ×1 at 0.4294 0.7524 0.3745; neighbours 3 V at 1.95–2.06 Å, 1 Cr at 2.02 Å
O ×1 at 0.0626 0.2502 0.1240; neighbours 2 Cr at 1.96 Å, 2 V at 2.05 Å
O ×1 at 0.5271 0.2518 0.9721; neighbours 2 Cr at 1.96 Å, 2 V at 2.04 Å
O ×1 at 0.0287 0.2464 0.4717; neighbours 2 V at 1.97–2.06 Å, 2 Cr at 1.97–2.01 Å
O ×1 at 0.9724 0.7534 0.5283; neighbours 2 V at 1.96–2.06 Å, 2 Cr at 1.97–2.02 Å
O ×1 at 0.4760 0.7500 0.0264; neighbours 2 V at 1.95–2.00 Å, 2 Cr at 2.00 Å
O ×1 at 0.9294 0.7511 0.8734; neighbours 1 V at 1.96 Å, 3 Cr at 1.96–2.03 Å
O ×1 at 0.5726 0.2475 0.6277; neighbours 2 Cr at 1.96–2.01 Å, 2 V at 1.97–2.06 Å
O ×1 at 0.0307 0.2485 0.7789; neighbours 3 Cr at 1.97–2.01 Å, 1 V at 2.05 Å
O ×1 at 0.5310 0.2478 0.2767; neighbours 1 Cr at 1.96 Å, 3 V at 1.97–2.06 Å
Volume 48.9 Å³ per formula unit, formation energy -2.451 eV/atom

---

CrV16O41
Space group P1 (No. 1), 58 atoms in the conventional cell
Cell: a = 4.353 Å, b = 11.486 Å, c = 14.455 Å, α = 89.76 °, β = 89.98 °, γ = 89.82 °
V ×1 at 0.1058 0.8978 0.6874; neighbours 5 O at 1.58–2.01 Å
V ×1 at 0.1086 0.9007 0.9359; neighbours 5 O at 1.58–1.99 Å
V ×1 at 0.1040 0.8964 0.4409; neighbours 5 O at 1.58–2.09 Å
V ×1 at 0.1376 0.9110 0.1867; neighbours 5 O at 1.59–2.12 Å
V ×1 at 0.1041 0.6027 0.9358; neighbours 5 O at 1.58–2.07 Å
V ×1 at 0.1078 0.6010 0.6880; neighbours 5 O at 1.58–1.99 Å
V ×1 at 0.1064 0.5988 0.4383; neighbours 5 O at 1.58–1.98 Å
V ×1 at 0.1169 0.6065 0.1883; neighbours 5 O at 1.60–2.36 Å
V ×1 at 0.8881 0.3978 0.8076; neighbours 5 O at 1.58–2.02 Å
V ×1 at 0.8861 0.4026 0.5626; neighbours 5 O at 1.58–2.01 Å
V ×1 at 0.8836 0.4076 0.0522; neighbours 5 O at 1.58–1.98 Å
V ×1 at 0.8654 0.4101 0.3174; neighbours 5 O at 1.59–2.01 Å
V ×1 at 0.8646 0.0880 0.0554; neighbours 5 O at 1.59–2.04 Å
V ×1 at 0.8861 0.0982 0.8116; neighbours 5 O at 1.58–2.01 Å
V ×1 at 0.8868 0.1033 0.5685; neighbours 5 O at 1.58–2.03 Å
V ×1 at 0.8846 0.0907 0.3256; neighbours 5 O at 1.58–2.03 Å
Cr ×1 at 0.1359 0.2485 0.1872; neighbours 5 O at 1.55–1.93 Å
O ×1 at 0.0049 0.9339 0.3161; neighbours 3 V at 1.88–1.98 Å
O ×1 at 0.9977 0.9279 0.8107; neighbours 3 V at 1.88–2.01 Å
O ×1 at 0.9993 0.9320 0.5636; neighbours 3 V at 1.88–2.03 Å
O ×1 at 0.0080 0.9270 0.0582; neighbours 3 V at 1.85–1.95 Å
O ×1 at 0.4709 0.8936 0.9336; neighbours 1 V at 1.58 Å
O ×1 at 0.4691 0.8943 0.6873; neighbours 1 V at 1.58 Å
O ×1 at 0.4676 0.8932 0.4417; neighbours 1 V at 1.58 Å
O ×1 at 0.5026 0.9097 0.1884; neighbours 1 V at 1.59 Å
O ×1 at 0.9927 0.7500 0.4388; neighbours 2 V at 1.75–1.80 Å
O ×1 at 0.9939 0.7479 0.9350; neighbours 2 V at 1.73–1.83 Å
O ×1 at 0.9932 0.7493 0.6871; neighbours 2 V at 1.77 Å
O ×1 at 0.0408 0.7495 0.1870; neighbours 2 V at 1.67–1.90 Å
O ×1 at 0.4679 0.6050 0.9364; neighbours 1 V at 1.58 Å
O ×1 at 0.4710 0.6044 0.6876; neighbours 1 V at 1.58 Å
O ×1 at 0.4687 0.6047 0.4389; neighbours 1 V at 1.58 Å
O ×1 at 0.4826 0.5968 0.1872; neighbours 1 V at 1.60 Å
O ×1 at 0.0020 0.5717 0.5633; neighbours 3 V at 1.89–2.01 Å
O ×1 at 0.0052 0.5673 0.8119; neighbours 3 V at 1.89–2.02 Å
O ×1 at 0.0033 0.5710 0.3126; neighbours 3 V at 1.90–1.95 Å
O ×1 at 0.0011 0.5656 0.0631; neighbours 3 V at 1.89–1.94 Å
O ×1 at 0.0025 0.4063 0.1847; neighbours 1 Cr at 1.90 Å, 3 V at 1.98–2.36 Å
O ×1 at 0.9951 0.4274 0.9343; neighbours 3 V at 1.79–2.07 Å
O ×1 at 0.9943 0.4329 0.6862; neighbours 3 V at 1.86–1.99 Å
O ×1 at 0.9955 0.4318 0.4425; neighbours 3 V at 1.83–1.98 Å
O ×1 at 0.5205 0.4049 0.0508; neighbours 1 V at 1.58 Å
O ×1 at 0.5244 0.3971 0.8093; neighbours 1 V at 1.58 Å
O ×1 at 0.5228 0.3998 0.5631; neighbours 1 V at 1.58 Å
O ×1 at 0.5006 0.4052 0.3214; neighbours 1 V at 1.59 Å
O ×1 at 0.4915 0.2478 0.1873; neighbours 1 Cr at 1.55 Å
O ×1 at 0.9968 0.2514 0.0662; neighbours 1 Cr at 1.85 Å, 2 V at 1.87–1.97 Å
O ×1 at 0.9948 0.2504 0.8087; neighbours 2 V at 1.75–1.81 Å
O ×1 at 0.9939 0.2504 0.5662; neighbours 2 V at 1.76–1.81 Å
O ×1 at 0.9975 0.2459 0.3082; neighbours 1 Cr at 1.85 Å, 2 V at 1.87–1.97 Å
O ×1 at 0.4999 0.0936 0.0511; neighbours 1 V at 1.59 Å
O ×1 at 0.5228 0.1018 0.8111; neighbours 1 V at 1.58 Å
O ×1 at 0.5231 0.1044 0.5669; neighbours 1 V at 1.58 Å
O ×1 at 0.5213 0.0943 0.3271; neighbours 1 V at 1.58 Å
O ×1 at 0.0055 0.0883 0.1900; neighbours 1 Cr at 1.93 Å, 3 V at 2.03–2.12 Å
O ×1 at 0.9985 0.0687 0.9307; neighbours 3 V at 1.82–1.99 Å
O ×1 at 0.9970 0.0676 0.6886; neighbours 3 V at 1.85–2.01 Å
O ×1 at 0.9981 0.0736 0.4428; neighbours 3 V at 1.78–2.09 Å
Volume 722.7 Å³ per formula unit, formation energy -2.301 eV/atom

---

CrV2O7
Space group P-1 (No. 2), 40 atoms in the conventional cell
Cell: a = 8.395 Å, b = 8.396 Å, c = 8.400 Å, α = 89.97 °, β = 90.00 °, γ = 89.95 °
V ×2 at 0.6216 0.8782 0.1220; neighbours 4 O at 1.69–1.77 Å
V ×2 at 0.1204 0.6228 0.1219; neighbours 4 O at 1.67–1.77 Å
V ×2 at 0.6222 0.3796 0.3774; neighbours 4 O at 1.67–1.77 Å
V ×2 at 0.1223 0.1224 0.3795; neighbours 4 O at 1.67–1.77 Å
Cr ×1 at 0.0000 0.0000 0.0000; neighbours 6 O at 1.83–1.91 Å
Cr ×1 at 0.5000 0.5000 0.0000; neighbours 6 O at 1.83–1.91 Å
Cr ×1 at 0.5000 0.0000 0.5000; neighbours 6 O at 1.84–1.92 Å
Cr ×1 at 0.0000 0.5000 0.5000; neighbours 6 O at 1.86–1.89 Å
O ×1 at 0.5000 0.0000 0.0000; neighbours 2 V at 1.77 Å
O ×1 at 0.0000 0.5000 0.0000; neighbours 2 V at 1.77 Å
O ×2 at 0.6082 0.6871 0.0603; neighbours 1 V at 1.69 Å, 1 Cr at 1.88 Å
O ×2 at 0.0996 0.8174 0.0637; neighbours 1 V at 1.71 Å, 1 Cr at 1.83 Å
O ×2 at 0.3114 0.5701 0.1064; neighbours 1 V at 1.67 Å, 1 Cr at 1.91 Å
O ×2 at 0.8127 0.9395 0.1087; neighbours 1 V at 1.69 Å, 1 Cr at 1.89 Å
O ×2 at 0.0703 0.1062 0.1890; neighbours 1 V at 1.67 Å, 1 Cr at 1.91 Å
O ×2 at 0.5645 0.4003 0.1834; neighbours 1 V at 1.71 Å, 1 Cr at 1.83 Å
O ×2 at 0.0633 0.6072 0.3128; neighbours 1 V at 1.68 Å, 1 Cr at 1.89 Å
O ×2 at 0.5593 0.8920 0.3131; neighbours 1 V at 1.69 Å, 1 Cr at 1.88 Å
O ×2 at 0.3162 0.0660 0.4008; neighbours 1 V at 1.70 Å, 1 Cr at 1.84 Å
O ×2 at 0.8137 0.4377 0.3943; neighbours 1 V at 1.69 Å, 1 Cr at 1.87 Å
O ×2 at 0.1041 0.3150 0.4354; neighbours 1 V at 1.69 Å, 1 Cr at 1.86 Å
O ×2 at 0.6072 0.1887 0.4299; neighbours 1 V at 1.67 Å, 1 Cr at 1.92 Å
O ×1 at 0.5000 0.5000 0.5000; neighbours 2 V at 1.77 Å
O ×1 at 0.0000 0.0000 0.5000; neighbours 2 V at 1.77 Å
Volume 148.0 Å³ per formula unit, formation energy -2.143 eV/atom

---

Cr2V4O13
Space group P2_1/c (No. 14), 76 atoms in the conventional cell
Cell: a = 8.230 Å, b = 9.296 Å, c = 14.422 Å, β = 101.93 °
V ×4 at 0.0328 0.7104 0.0949; neighbours 4 O at 1.66–1.77 Å
V ×4 at 0.2499 0.7215 0.3289; neighbours 4 O at 1.65–1.79 Å
V ×4 at 0.6462 0.7395 0.3228; neighbours 4 O at 1.66–1.77 Å
V ×4 at 0.4574 0.2947 0.4081; neighbours 4 O at 1.66–1.78 Å
Cr ×4 at 0.6849 0.9989 0.5076; neighbours 6 O at 1.93–1.99 Å
Cr ×4 at 0.8112 0.4996 0.4820; neighbours 6 O at 1.95–1.98 Å
O ×4 at 0.8418 0.1159 0.4579; neighbours 1 V at 1.66 Å, 1 Cr at 1.94 Å
O ×4 at 0.7213 0.1160 0.6229; neighbours 1 V at 1.66 Å, 1 Cr at 1.96 Å
O ×4 at 0.8475 0.8667 0.5748; neighbours 1 V at 1.66 Å, 1 Cr at 1.93 Å
O ×4 at 0.5096 0.8845 0.5496; neighbours 1 V at 1.78 Å, 2 Cr at 1.97–1.99 Å
O ×4 at 0.6576 0.8817 0.3931; neighbours 1 V at 1.66 Å, 1 Cr at 1.95 Å
O ×4 at 0.7893 0.6173 0.3677; neighbours 1 V at 1.67 Å, 1 Cr at 1.96 Å
O ×4 at 0.0043 0.6142 0.5467; neighbours 1 V at 1.77 Å, 2 Cr at 1.96–1.98 Å
O ×4 at 0.8160 0.3896 0.5974; neighbours 1 V at 1.65 Å, 1 Cr at 1.95 Å
O ×4 at 0.6435 0.3681 0.4112; neighbours 1 V at 1.67 Å, 1 Cr at 1.97 Å
O ×4 at 0.6668 0.7956 0.2083; neighbours 2 V at 1.77 Å
O ×4 at 0.4474 0.6598 0.3122; neighbours 2 V at 1.77 Å
O ×4 at 0.1095 0.7246 0.2187; neighbours 2 V at 1.76 Å
O ×4 at 0.3602 0.3839 0.4800; neighbours 1 V at 1.66 Å, 1 Cr at 1.95 Å
Volume 269.9 Å³ per formula unit, formation energy -2.341 eV/atom